Relaxed crystal structures (computed, ±5 kJ/mol per atom)

Li3CuS2
Space group I4_132 (No. 214), 48 atoms in the conventional cell
Cell: a = 9.107 Å
Li ×24 at 0.2500 0.8627 0.0000; neighbours 4 S at 2.46–2.64 Å
Cu ×8 at 0.8750 0.3750 0.1250; neighbours 2 S at 2.13 Å
S ×16 at 0.2600 0.7400 0.2400; neighbours 1 Cu at 2.13 Å, 6 Li at 2.46–2.64 Å
Volume 94.4 Å³ per formula unit, formation energy -656 kJ/mol
Same arrangement of atoms: Ag3AuS2, Ag3AuSe2

Li6MnS4
Space group P4_2/nmc (No. 137), 22 atoms in the conventional cell, origin choice 2
Cell: a = 8.007 Å, c = 5.738 Å
Li ×8 at 0.5237 0.0237 0.2500; neighbours 4 S at 2.44–2.53 Å
Li ×4 at 0.2500 0.2500 0.2167; neighbours 4 S at 2.39–2.42 Å
Mn ×2 at 0.7500 0.2500 0.7500; neighbours 4 S at 2.43 Å
S ×8 at 0.2500 0.0089 0.4700; neighbours 6 Li at 2.39–2.53 Å, 1 Mn at 2.43 Å
Volume 183.9 Å³ per formula unit, formation energy -1550 kJ/mol
Same arrangement of atoms: Li6ZnO4, Li6CoO4, Na6BaO4, Ba4OF6

MnUO4
Space group Imma (No. 74), 24 atoms in the conventional cell
Cell: a = 6.625 Å, b = 6.960 Å, c = 6.707 Å
U ×4 at 0.0000 0.2500 0.5187; neighbours 6 O at 1.95–2.17 Å
Mn ×4 at 0.0000 0.0000 0.0000; neighbours 6 O at 2.08–2.22 Å
O ×8 at 0.5000 0.9852 0.8097; neighbours 1 Mn at 2.08 Å, 2 U at 2.16–2.17 Å
O ×8 at 0.2938 0.2500 0.5207; neighbours 1 U at 1.95 Å, 2 Mn at 2.22 Å
Volume 77.3 Å³ per formula unit, formation energy -1698 kJ/mol

Cr4P3O12
Space group P2_12_12_1 (No. 19), 76 atoms in the conventional cell
Cell: a = 6.144 Å, b = 9.720 Å, c = 15.134 Å
Cr ×4 at 0.6596 0.1552 0.8973; neighbours 4 O at 1.94–2.07 Å
Cr ×4 at 0.1676 0.3562 0.8728; neighbours 4 O at 1.95–2.09 Å
Cr ×4 at 0.8911 0.4538 0.6458; neighbours 6 O at 1.93–2.13 Å
Cr ×4 at 0.4049 0.0665 0.6902; neighbours 4 O at 2.02–2.12 Å
P ×4 at 0.2439 0.0820 0.9975; neighbours 4 O at 1.51–1.57 Å
P ×4 at 0.8800 0.1412 0.3273; neighbours 4 O at 1.49–1.58 Å
P ×4 at 0.6094 0.8534 0.2068; neighbours 4 O at 1.50–1.57 Å
O ×4 at 0.7839 0.9656 0.8687; neighbours 1 P at 1.58 Å, 2 Cr at 2.01–2.04 Å
O ×4 at 0.9921 0.3930 0.9884; neighbours 1 P at 1.56 Å, 2 Cr at 2.07–2.09 Å
O ×4 at 0.8816 0.6405 0.4242; neighbours 1 P at 1.52 Å, 1 Cr at 2.04 Å
O ×4 at 0.9554 0.2598 0.6444; neighbours 1 P at 1.50 Å, 1 Cr at 1.93 Å
O ×4 at 0.9282 0.2616 0.3851; neighbours 1 P at 1.49 Å, 1 Cr at 2.03 Å
O ×4 at 0.8250 0.6518 0.5919; neighbours 1 P at 1.57 Å, 2 Cr at 2.06–2.13 Å
O ×4 at 0.2745 0.5474 0.8369; neighbours 1 P at 1.55 Å, 2 Cr at 2.02–2.04 Å
O ×4 at 0.8027 0.2141 0.7899; neighbours 1 P at 1.52 Å, 1 Cr at 1.94 Å
O ×4 at 0.5841 0.4530 0.2711; neighbours 1 P at 1.57 Å, 2 Cr at 2.07–2.11 Å
O ×4 at 0.4165 0.9543 0.8104; neighbours 1 P at 1.58 Å, 2 Cr at 2.00–2.12 Å
O ×4 at 0.3090 0.0669 0.4776; neighbours 1 P at 1.51 Å, 1 Cr at 1.94 Å
O ×4 at 0.3067 0.3034 0.7623; neighbours 1 P at 1.53 Å, 1 Cr at 1.95 Å
Volume 225.9 Å³ per formula unit, formation energy -4216 kJ/mol

Lu2Te4O11
Space group C2/c (No. 15), 68 atoms in the conventional cell
Cell: a = 12.224 Å, b = 5.042 Å, c = 15.831 Å, β = 106.24 °
Lu ×8 at 0.6191 0.2481 0.0364; neighbours 8 O at 2.20–2.45 Å
Te ×8 at 0.1269 0.7205 0.3736; neighbours 3 O at 1.86–1.90 Å
Te ×8 at 0.6223 0.7790 0.1990; neighbours 4 O at 1.84–2.29 Å
O ×8 at 0.7520 0.4408 0.3720; neighbours 2 Te at 1.90–2.29 Å, 1 Lu at 2.39 Å
O ×8 at 0.2079 0.4547 0.4476; neighbours 1 Te at 1.87 Å, 2 Lu at 2.25–2.31 Å
O ×8 at 0.0687 0.8952 0.4551; neighbours 1 Te at 1.86 Å, 2 Lu at 2.20–2.45 Å
O ×8 at 0.9757 0.4203 0.4061; neighbours 1 Te at 1.90 Å, 2 Lu at 2.34–2.45 Å
O ×8 at 0.8507 0.9402 0.3325; neighbours 1 Te at 1.84 Å, 1 Lu at 2.23 Å
O ×4 at 0.0000 0.1451 0.2500; neighbours 2 Te at 2.00 Å
Volume 234.2 Å³ per formula unit, formation energy -3379 kJ/mol

YbBi2
Space group Cmcm (No. 63), 12 atoms in the conventional cell
Cell: a = 4.684 Å, b = 16.875 Å, c = 4.486 Å
Yb ×4 at 0.0000 0.3992 0.2500; neighbours 10 Bi at 3.29–3.67 Å, 4 Yb at 4.07–4.49 Å
Bi ×4 at 0.0000 0.0665 0.2500; neighbours 2 Bi at 3.17 Å, 6 Yb at 3.29–3.67 Å
Bi ×4 at 0.5000 0.2548 0.2500; neighbours 4 Bi at 3.25 Å, 4 Yb at 3.38–3.43 Å
Volume 88.6 Å³ per formula unit, formation energy -192 kJ/mol

YCI
Space group C2/m (No. 12), 12 atoms in the conventional cell
Cell: a = 7.197 Å, b = 3.864 Å, c = 10.387 Å, β = 93.86 °
Y ×4 at 0.1435 0.0000 0.1335; neighbours 5 C at 2.34–2.67 Å, 3 I at 3.07–3.19 Å
C ×4 at 0.0762 0.5000 0.9677; neighbours 1 C at 1.32 Å, 5 Y at 2.34–2.67 Å
I ×4 at 0.1734 0.0000 0.6660; neighbours 3 Y at 3.07–3.19 Å
Volume 72.1 Å³ per formula unit, formation energy -305 kJ/mol

KMoPO6
Space group Fddd (No. 70), 144 atoms in the conventional cell, origin choice 2
Cell: a = 11.098 Å, b = 12.181 Å, c = 15.446 Å
K ×16 at 0.0979 0.8750 0.3750; neighbours 10 O at 2.77–3.30 Å
Mo ×16 at 0.3750 0.5977 0.8750; neighbours 6 O at 1.70–2.20 Å
P ×16 at 0.1250 0.1250 0.9902; neighbours 4 O at 1.51–1.55 Å
O ×32 at 0.9208 0.6866 0.2971; neighbours 1 Mo at 1.70 Å, 2 K at 2.77–3.25 Å
O ×32 at 0.2158 0.0668 0.3211; neighbours 1 P at 1.55 Å, 1 Mo at 1.99 Å, 1 K at 2.80 Å
O ×32 at 0.1885 0.2117 0.2065; neighbours 1 P at 1.51 Å, 1 Mo at 2.20 Å, 2 K at 2.88–3.30 Å
Volume 130.5 Å³ per formula unit, formation energy -2031 kJ/mol